# Crystal structures (computed, machine-learned potential, ±0.05 eV/atom)

BaMgAl3H2P2O14
Space group Cm (No. 8), 46 atoms in the conventional cell
Cell: a = 12.074 Å, b = 6.615 Å, c = 7.991 Å, β = 122.03 °
Ba ×2 at 0.0202 0.0000 0.0958; neighbours 9 O at 2.49–3.09 Å
Mg ×2 at 0.7903 0.0000 0.3396; neighbours 6 O at 2.01–2.19 Å
Al ×2 at 0.0298 0.0000 0.6354; neighbours 5 O at 1.77–1.92 Å
Al ×4 at 0.2783 0.2301 0.5912; neighbours 5 O at 1.75–1.99 Å
P ×2 at 0.3174 0.0000 0.9449; neighbours 4 O at 1.48–1.57 Å
P ×2 at 0.1724 0.5000 0.9802; neighbours 4 O at 1.45–1.59 Å
H ×2 at 0.8570 0.5000 0.4557; neighbours 1 O at 0.97 Å
H ×2 at 0.1011 0.5000 0.4361; neighbours 1 O at 0.98 Å
O ×2 at 0.9069 0.5000 0.1614; neighbours 1 P at 1.48 Å
O ×2 at 0.1107 0.5000 0.7668; neighbours 1 P at 1.45 Å
O ×2 at 0.1695 0.0000 0.8787; neighbours 1 P at 1.57 Å, 1 Al at 1.77 Å, 1 Ba at 3.09 Å
O ×2 at 0.8215 0.0000 0.1160; neighbours 1 P at 1.53 Å, 1 Mg at 2.01 Å, 1 Ba at 2.49 Å
O ×4 at 0.3377 0.8122 0.8436; neighbours 1 P at 1.57 Å, 1 Al at 1.77 Å, 1 Ba at 2.91 Å
O ×4 at 0.6330 0.8378 0.0864; neighbours 1 P at 1.59 Å, 1 Mg at 2.19 Å, 1 Ba at 2.64 Å
O ×2 at 0.7775 0.5000 0.4580; neighbours 1 H at 0.97 Å, 2 Al at 1.85 Å, 1 Ba at 2.91 Å
O ×2 at 0.1958 0.5000 0.4973; neighbours 1 H at 0.98 Å, 2 Al at 1.99 Å, 1 Mg at 2.10 Å
O ×4 at 0.9069 0.8158 0.5676; neighbours 2 Al at 1.75 Å, 1 Mg at 2.02 Å
O ×4 at 0.1045 0.8842 0.4974; neighbours 1 O at 1.53 Å, 2 Al at 1.92–1.97 Å, 1 Ba at 2.91 Å
Volume 270.5 Å³ per formula unit, formation energy -2.432 eV/atom

---

Mg149Si
Space group P-6m2 (No. 187), 150 atoms in the conventional cell
Cell: a = 15.875 Å, c = 15.532 Å
Mg ×6 at 0.8049 0.0015 0.0000; neighbours 11 Mg at 3.07–3.24 Å, 1 Si at 3.11 Å
Mg ×3 at 0.3988 0.1994 0.0000; neighbours 12 Mg at 3.16–3.19 Å
Mg ×3 at 0.6000 0.2000 0.0000; neighbours 12 Mg at 3.17–3.19 Å
Mg ×3 at 0.1987 0.3975 0.0000; neighbours 12 Mg at 3.15–3.20 Å
Mg ×6 at 0.3997 0.3997 0.0000; neighbours 12 Mg at 3.17–3.24 Å
Mg ×3 at 0.4001 0.5999 0.0000; neighbours 12 Mg at 3.17–3.20 Å
Mg ×6 at 0.0651 0.1303 0.1632; neighbours 11 Mg at 3.10–3.22 Å, 1 Si at 3.10 Å
Mg ×12 at 0.2655 0.3315 0.1657; neighbours 12 Mg at 3.15–3.20 Å
Mg ×6 at 0.2663 0.5326 0.1659; neighbours 12 Mg at 3.17–3.19 Å
Mg ×6 at 0.0666 0.5333 0.1663; neighbours 12 Mg at 3.17–3.20 Å
Mg ×12 at 0.4667 0.1333 0.1664; neighbours 12 Mg at 3.17 Å
Mg ×2 at 0.6667 0.3333 0.1665; neighbours 12 Mg at 3.17 Å
Mg ×6 at 0.8664 0.1336 0.1670; neighbours 12 Mg at 3.16–3.18 Å
Mg ×2 at 0.0000 0.0000 0.3317; neighbours 12 Mg at 3.17–3.19 Å
Mg ×12 at 0.1994 0.9998 0.3329; neighbours 12 Mg at 3.16–3.22 Å
Mg ×6 at 0.1998 0.3996 0.3327; neighbours 12 Mg at 3.17 Å
Mg ×12 at 0.3997 0.9998 0.3330; neighbours 12 Mg at 3.17–3.19 Å
Mg ×6 at 0.5999 0.1998 0.3332; neighbours 12 Mg at 3.17 Å
Mg ×6 at 0.3998 0.1999 0.3332; neighbours 12 Mg at 3.16–3.18 Å
Mg ×6 at 0.2000 0.6000 0.3328; neighbours 12 Mg at 3.17 Å
Mg ×3 at 0.0665 0.1330 0.5000; neighbours 12 Mg at 3.17–3.19 Å
Mg ×3 at 0.8667 0.1333 0.5000; neighbours 12 Mg at 3.17 Å
Mg ×6 at 0.6666 0.1331 0.5000; neighbours 12 Mg at 3.17 Å
Mg ×6 at 0.2665 0.3332 0.5000; neighbours 12 Mg at 3.17 Å
Mg ×1 at 0.6667 0.3333 0.5000; neighbours 12 Mg at 3.18 Å
Mg ×3 at 0.2666 0.5332 0.5000; neighbours 12 Mg at 3.17 Å
Mg ×3 at 0.0668 0.5334 0.5000; neighbours 12 Mg at 3.17 Å
Si ×1 at 0.0000 0.0000 0.0000; neighbours 12 Mg at 3.10 Å
Volume 3389.7 Å³ per formula unit, formation energy 0.003 eV/atom
Same arrangement of atoms: Mg149Sb, Mg149Ag, Mg149Ni, Mg149Tb

---

C8H24N2O4S
Space group P1 (No. 1), 156 atoms in the conventional cell
Cell: a = 10.588 Å, b = 10.683 Å, c = 10.709 Å, α = 90.28 °, β = 90.23 °, γ = 90.32 °
H: neighbours 1 C at 1.09 Å
C: neighbours 3 H at 1.09 Å, 1 N at 1.48 Å
S: neighbours 4 O at 1.48 Å
N: neighbours 4 C at 1.48 Å
O: neighbours 1 S at 1.48 Å
Volume 302.8 Å³ per formula unit, formation energy -0.379 eV/atom

---

Mg2LaTiO6
Space group P1 (No. 1), 10 atoms in the conventional cell
Cell: a = 5.087 Å, b = 5.290 Å, c = 5.689 Å, α = 117.33 °, β = 90.63 °, γ = 117.67 °
La ×1 at 0.5281 0.0524 0.5808; neighbours 11 O at 2.30–3.41 Å
Mg ×1 at 0.3084 0.6045 0.9267; neighbours 6 O at 1.98–2.14 Å
Mg ×1 at 0.7901 0.5817 0.3635; neighbours 6 O at 1.98–2.25 Å
Ti ×1 at 0.0163 0.0253 0.0155; neighbours 6 O at 1.85–2.16 Å
O ×1 at 0.3899 0.0968 0.1563; neighbours 1 Ti at 1.85 Å, 2 Mg at 2.11–2.13 Å, 2 La at 2.65–3.28 Å
O ×1 at 0.5875 0.6858 0.6851; neighbours 2 Mg at 2.03–2.09 Å, 1 Ti at 2.16 Å, 2 La at 2.41–2.98 Å
O ×1 at 0.9443 0.5720 0.6997; neighbours 1 Ti at 2.08 Å, 2 Mg at 2.09–2.14 Å, 2 La at 2.31–3.22 Å
O ×1 at 0.0785 0.4587 0.1832; neighbours 1 Ti at 1.89 Å, 2 Mg at 1.98–2.08 Å, 2 La at 2.63–3.41 Å
O ×1 at 0.1231 0.1121 0.7082; neighbours 2 Mg at 1.98–2.25 Å, 1 Ti at 2.02 Å, 2 La at 2.30–2.94 Å
O ×1 at 0.7337 0.8106 0.1810; neighbours 1 Ti at 1.93 Å, 2 Mg at 2.02–2.06 Å, 1 La at 2.55 Å
Volume 115.4 Å³ per formula unit, formation energy -2.998 eV/atom

---

Rb2TlSbCl6
Space group Fm-3m (No. 225), 40 atoms in the conventional cell
Cell: a = 11.114 Å
Rb ×8 at 0.2500 0.7500 0.2500; neighbours 12 Cl at 3.93 Å
Tl ×4 at 0.0000 0.5000 0.0000; neighbours 6 Cl at 2.94 Å
Sb ×4 at 0.0000 0.0000 0.0000; neighbours 6 Cl at 2.61 Å
Cl ×24 at 0.2351 0.0000 0.0000; neighbours 1 Sb at 2.61 Å, 1 Tl at 2.94 Å, 4 Rb at 3.93 Å
Volume 343.2 Å³ per formula unit, formation energy -1.468 eV/atom
Same arrangement of atoms: Cs2AgAlBr6, Ba2SmSbO6, K2AgIrF6, K2LiScCl6

---

Fe7Ge4
Space group P-6m2 (No. 187), 11 atoms in the conventional cell
Cell: a = 4.060 Å, c = 9.984 Å
Fe ×2 at 0.0000 0.0000 0.8755; neighbours 5 Fe at 2.49–2.61 Å, 6 Ge at 2.64 Å
Fe ×2 at 0.0000 0.0000 0.3762; neighbours 8 Fe at 2.47–2.72 Å, 6 Ge at 2.65–2.68 Å
Fe ×1 at 0.6667 0.3333 0.5000; neighbours 5 Ge at 2.34–2.53 Å, 12 Fe at 2.65–3.51 Å
Fe ×2 at 0.3333 0.6667 0.7610; neighbours 5 Ge at 2.35–2.61 Å, 9 Fe at 2.61–3.51 Å
Ge ×2 at 0.6667 0.3333 0.7535; neighbours 10 Fe at 2.35–2.68 Å
Ge ×1 at 0.3333 0.6667 0.0000; neighbours 8 Fe at 2.39–2.65 Å
Ge ×1 at 0.3333 0.6667 0.5000; neighbours 11 Fe at 2.34–2.65 Å
Volume 142.6 Å³ per formula unit, formation energy -0.023 eV/atom